Lowest-energy products of mixtures of solids, 0 K (calculated)

Al2O3 + V2O5: no products of lower energy found

WO3 + BeO: no products of lower energy found

Yb2Se3 + PbSe: no products of lower energy found

3 AgBr + Zr = 3 Ag + ZrBr3
Formation energies (kJ/mol): AgBr -94; Zr 0; Ag 0; ZrBr3 -604.
ΔE = 3×(0) + 1×(-604) − 3×(-94) − 1×(0) = -322 ± 13 kJ/mol

* * *

Reaction energies between solids at 0 K

11 Al2O3 + Na2O = 2 NaAl11O17   -17 ± 15 kcal/mol
ZrF4 + MnF2 = MnZrF6   1 ± 1.3 kcal/mol
3 Ag2S + Rb2S = 2 RbAg3S2   -29 ± 6 kcal/mol
CsF + 2 HF = CsH2F3   -24 ± 4 kcal/mol

* * *

Crystal structures (±0.03 eV/atom)

### Al2O3
Space group P1 (No. 1), 100 atoms in the conventional cell
Cell: a = 9.950 Å, b = 10.291 Å, c = 10.760 Å, α = 90.99 °, β = 101.62 °, γ = 90.95 °
Al: neighbours 4 to 6 O at 1.66–2.13 Å
O: neighbours 2 to 4 Al at 1.66–2.13 Å
Volume 53.9 Å³ per formula unit, formation energy -3.276 eV/atom

### Al2O3
Space group Pm (No. 6), 15 atoms in the conventional cell
Cell: a = 7.175 Å, b = 3.034 Å, c = 7.562 Å, β = 90.75 °
Al ×1 at 0.9982 0.5000 0.9916; neighbours 6 O at 1.86–2.06 Å
Al ×1 at 0.7714 0.0000 0.1984; neighbours 4 O at 1.72–1.88 Å
Al ×1 at 0.8214 0.0000 0.6424; neighbours 5 O at 1.74–2.16 Å
Al ×1 at 0.1988 0.0000 0.3589; neighbours 5 O at 1.77–2.26 Å
Al ×1 at 0.2019 0.0000 0.7456; neighbours 5 O at 1.78–2.02 Å
Al ×1 at 0.5137 0.5000 0.5022; neighbours 6 O at 1.83–2.01 Å
O ×1 at 0.7557 0.5000 0.0895; neighbours 3 Al at 1.73–1.90 Å
O ×1 at 0.3215 0.5000 0.3288; neighbours 3 Al at 1.77–1.89 Å
O ×1 at 0.0459 0.0000 0.5429; neighbours 3 Al at 1.78–1.89 Å
O ×1 at 0.9461 0.0000 0.8546; neighbours 4 Al at 1.83–2.02 Å
O ×1 at 0.6613 0.0000 0.3990; neighbours 4 Al at 1.72–2.16 Å
O ×1 at 0.0317 0.0000 0.1736; neighbours 4 Al at 1.83–2.06 Å
O ×1 at 0.3922 0.0000 0.5970; neighbours 4 Al at 1.78–2.26 Å
O ×1 at 0.7052 0.5000 0.6636; neighbours 3 Al at 1.74–1.83 Å
O ×1 at 0.2217 0.5000 0.8688; neighbours 3 Al at 1.78–1.86 Å
Volume 54.9 Å³ per formula unit, formation energy -3.365 eV/atom

### Al2O3
Space group P1 (No. 1), 100 atoms in the conventional cell
Cell: a = 10.287 Å, b = 10.306 Å, c = 10.731 Å, α = 88.34 °, β = 87.77 °, γ = 80.47 °
Al: neighbours 4 to 6 O at 1.68–2.24 Å
O: neighbours 2 to 4 Al at 1.68–2.24 Å
Volume 56.0 Å³ per formula unit, formation energy -3.238 eV/atom

### Al2O3
Space group P1 (No. 1), 100 atoms in the conventional cell
Cell: a = 10.265 Å, b = 10.291 Å, c = 10.349 Å, α = 84.12 °, β = 86.31 °, γ = 85.89 °
Al: neighbours 4 to 6 O at 1.66–2.31 Å
O: neighbours 2 to 4 Al at 1.66–2.31 Å
Volume 54.1 Å³ per formula unit, formation energy -3.230 eV/atom

### Al2O3
Space group P1 (No. 1), 100 atoms in the conventional cell
Cell: a = 10.013 Å, b = 10.152 Å, c = 10.569 Å, α = 90.78 °, β = 92.62 °, γ = 90.37 °
Al: neighbours 4 to 6 O at 1.69–2.32 Å
O: neighbours 2 to 4 Al at 1.69–2.32 Å
Volume 53.7 Å³ per formula unit, formation energy -3.204 eV/atom

### AlO3
Space group R-3m (No. 166), 12 atoms in the conventional cell
Cell: a = 4.528 Å, c = 7.689 Å
Al ×3 at 0.3333 0.6667 0.1667; neighbours 6 O at 1.83 Å
O ×9 at 0.1667 0.8333 0.3333; neighbours 2 Al at 1.83 Å
Volume 45.6 Å³ per formula unit, formation energy -1.178 eV/atom

### Al2O3
Space group Cmcm (No. 63), 20 atoms in the conventional cell
Cell: a = 2.641 Å, b = 8.813 Å, c = 6.923 Å
Al ×4 at 0.0000 0.0000 0.5000; neighbours 6 O at 1.86–1.97 Å
Al ×4 at 0.5000 0.2537 0.7500; neighbours 6 O at 1.86–2.03 Å
O ×8 at 0.0000 0.3649 0.9224; neighbours 4 Al at 1.86–2.03 Å
O ×4 at 0.0000 0.1058 0.7500; neighbours 4 Al at 1.86–1.97 Å
Volume 40.3 Å³ per formula unit, formation energy -3.193 eV/atom

### Al2O3
Space group P1 (No. 1), 100 atoms in the conventional cell
Cell: a = 9.681 Å, b = 9.765 Å, c = 11.225 Å, α = 90.58 °, β = 93.48 °, γ = 91.08 °
Al: neighbours 4 to 6 O at 1.69–2.20 Å
O: neighbours 3 to 5 Al at 1.69–2.20 Å
Volume 52.9 Å³ per formula unit, formation energy -3.287 eV/atom

* * *

Crystal structures (±0.03 eV per atom)

Al2O3
Space group P1 (No. 1), 100 atoms in the conventional cell
Cell: a = 9.883 Å, b = 9.973 Å, c = 10.249 Å, α = 94.56 °, β = 92.01 °, γ = 94.16 °
Al: neighbours 4 to 6 O at 1.70–2.27 Å
O: neighbours 2 to 4 Al at 1.70–2.27 Å
Volume 50.2 Å³ per formula unit, formation energy -16.12 eV per formula unit

AlO3
Space group P-1 (No. 2), 16 atoms in the conventional cell
Cell: a = 5.702 Å, b = 5.703 Å, c = 8.366 Å, α = 97.80 °, β = 98.13 °, γ = 110.36 °
Al ×2 at 0.7386 0.4032 0.4972; neighbours 5 O at 1.76–1.88 Å
Al ×2 at 0.5969 0.2613 0.0029; neighbours 5 O at 1.76–1.88 Å
O ×2 at 0.9588 0.4860 0.3671; neighbours 2 Al at 1.76–1.78 Å
O ×2 at 0.4849 0.9599 0.8671; neighbours 2 Al at 1.76–1.78 Å
O ×2 at 0.4557 0.4548 0.4022; neighbours 2 Al at 1.81–1.83 Å
O ×2 at 0.4551 0.4568 0.9022; neighbours 2 Al at 1.82–1.83 Å
O ×2 at 0.6246 0.0546 0.5057; neighbours 1 O at 1.32 Å, 1 Al at 1.88 Å
O ×2 at 0.9456 0.3755 0.9948; neighbours 1 O at 1.32 Å, 1 Al at 1.88 Å
Volume 61.9 Å³ per formula unit, formation energy -5.86 eV per formula unit

Al2O3
Space group Cmc2_1 (No. 36), 20 atoms in the conventional cell
Cell: a = 9.642 Å, b = 5.491 Å, c = 4.915 Å
Al ×8 at 0.8320 0.3385 0.9314; neighbours 4 O at 1.68–1.80 Å
O ×4 at 0.5000 0.2201 0.4900; neighbours 2 Al at 1.68 Å
O ×8 at 0.7790 0.3807 0.5874; neighbours 3 Al at 1.78–1.80 Å
Volume 65.1 Å³ per formula unit, formation energy -16.90 eV per formula unit

* * *

Lowest-energy products of mixtures of solids, 0 K

Al2O3 + Cr: no products of lower energy found
WBr4 + AcBr3: no products of lower energy found
EuN + P3N5: no products of lower energy found
ZnO + Re2O7 ⟶ ZnRe2O8   −90 ± 18 kJ/mol
MgTe + Ir: no products of lower energy found
Tb2S3 + SnS: no products of lower energy found
11 TmCl3 + 5 Dy ⟶ Dy5Cl11 + 11 TmCl2   −753 ± 80 kJ/mol
AsBr3 + Sm ⟶ As + SmBr3   −642 ± 10 kJ/mol
TlBr + Nb: no products of lower energy found
AsCl5 + RhCl3: no products of lower energy found

* * *

Crystal structures (±0.03 eV/atom)

### Al2O3
Space group P1 (No. 1), 40 atoms in the conventional cell
Cell: a = 5.496 Å, b = 5.975 Å, c = 13.006 Å, α = 78.35 °, β = 88.32 °, γ = 63.21 °
Al ×1 at 0.1853 0.1657 0.9044; neighbours 6 O at 1.85–2.02 Å
Al ×1 at 0.0076 0.0350 0.7407; neighbours 6 O at 1.87–1.93 Å
Al ×1 at 0.3490 0.9087 0.5757; neighbours 6 O at 1.79–2.04 Å
Al ×1 at 0.6562 0.2353 0.9280; neighbours 5 O at 1.83–1.96 Å
Al ×1 at 0.2683 0.5095 0.7399; neighbours 6 O at 1.86–1.94 Å
Al ×1 at 0.7375 0.5689 0.7450; neighbours 6 O at 1.82–2.01 Å
Al ×1 at 0.5920 0.3674 0.5738; neighbours 6 O at 1.81–2.06 Å
Al ×1 at 0.8963 0.5618 0.1811; neighbours 5 O at 1.78–1.90 Å
Al ×1 at 0.6621 0.7993 0.3650; neighbours 4 O at 1.77–1.85 Å
Al ×1 at 0.8713 0.8495 0.5616; neighbours 5 O at 1.81–1.92 Å
Al ×1 at 0.8062 0.2447 0.3568; neighbours 5 O at 1.80–1.94 Å
Al ×1 at 0.3024 0.3215 0.3844; neighbours 4 O at 1.76–1.84 Å
Al ×1 at 0.9663 0.0468 0.1528; neighbours 4 O at 1.75–1.83 Å
Al ×1 at 0.3870 0.4892 0.1417; neighbours 5 O at 1.73–2.12 Å
Al ×1 at 0.9377 0.6850 0.9264; neighbours 6 O at 1.82–2.24 Å
Al ×1 at 0.5007 0.9423 0.0862; neighbours 5 O at 1.71–1.96 Å
O ×1 at 0.6414 0.3068 0.7354; neighbours 4 Al at 1.86–2.06 Å
O ×1 at 0.9113 0.7644 0.7501; neighbours 4 Al at 1.82–2.24 Å
O ×1 at 0.5725 0.9605 0.9372; neighbours 4 Al at 1.88–1.96 Å
O ×1 at 0.1176 0.2814 0.7554; neighbours 4 Al at 1.87–2.01 Å
O ×1 at 0.8623 0.9272 0.4197; neighbours 3 Al at 1.80–1.82 Å
O ×1 at 0.2917 0.4348 0.8892; neighbours 4 Al at 1.83–1.97 Å
O ×1 at 0.5227 0.4345 0.4317; neighbours 3 Al at 1.80–1.85 Å
O ×1 at 0.2385 0.6204 0.5928; neighbours 4 Al at 1.86–2.04 Å
O ×1 at 0.3666 0.7848 0.7332; neighbours 4 Al at 1.85–2.02 Å
O ×1 at 0.0016 0.9780 0.8901; neighbours 4 Al at 1.85–1.96 Å
O ×1 at 0.3576 0.9887 0.4273; neighbours 3 Al at 1.82–1.90 Å
O ×1 at 0.0839 0.5652 0.0614; neighbours 3 Al at 1.82–1.84 Å
O ×1 at 0.8055 0.4576 0.8955; neighbours 4 Al at 1.83–2.02 Å
O ×1 at 0.5257 0.0933 0.5859; neighbours 3 Al at 1.79–1.87 Å
O ×1 at 0.6423 0.1724 0.0759; neighbours 4 Al at 1.83–2.12 Å
O ×1 at 0.5023 0.2821 0.2704; neighbours 3 Al at 1.80–1.94 Å
O ×1 at 0.9430 0.4686 0.3817; neighbours 3 Al at 1.76–1.89 Å
O ×1 at 0.7103 0.6269 0.5909; neighbours 4 Al at 1.88–1.98 Å
O ×1 at 0.6091 0.6105 0.0936; neighbours 3 Al at 1.73–1.85 Å
O ×1 at 0.9744 0.0982 0.5914; neighbours 4 Al at 1.88–1.97 Å
O ×1 at 0.1100 0.7205 0.2107; neighbours 3 Al at 1.75–1.90 Å
O ×1 at 0.1586 0.0963 0.0496; neighbours 3 Al at 1.71–1.87 Å
O ×1 at 0.9860 0.2348 0.2370; neighbours 3 Al at 1.76–1.82 Å
O ×1 at 0.6084 0.8223 0.2287; neighbours 3 Al at 1.77–1.86 Å
Volume 46.6 Å³ per formula unit, formation energy -3.285 eV/atom

### Al2O3
Space group C2/m (No. 12), 80 atoms in the conventional cell
Cell: a = 9.629 Å, b = 5.603 Å, c = 13.497 Å, β = 90.58 °
Al ×4 at 0.3248 0.0000 0.2072; neighbours 4 O at 1.73–1.84 Å
Al ×4 at 0.0027 0.0000 0.1225; neighbours 4 O at 1.74–1.83 Å
Al ×8 at 0.0792 0.7555 0.3400; neighbours 6 O at 1.82–1.98 Å
Al ×4 at 0.1522 0.5000 0.1604; neighbours 6 O at 1.80–1.99 Å
Al ×4 at 0.8337 0.0000 0.3392; neighbours 6 O at 1.83–1.94 Å
Al ×4 at 0.1669 0.5000 0.5472; neighbours 4 O at 1.74–1.82 Å
Al ×4 at 0.2500 0.2500 0.0000; neighbours 6 O at 1.89–1.93 Å
O ×4 at 0.9965 0.0000 0.2582; neighbours 4 Al at 1.83–1.93 Å
O ×8 at 0.2397 0.2711 0.2544; neighbours 4 Al at 1.84–1.99 Å
O ×4 at 0.5056 0.0000 0.2526; neighbours 4 Al at 1.84–1.98 Å
O ×8 at 0.0953 0.2508 0.0862; neighbours 3 Al at 1.74–1.90 Å
O ×4 at 0.8230 0.0000 0.0835; neighbours 4 Al at 1.80–1.95 Å
O ×4 at 0.1641 0.5000 0.4126; neighbours 4 Al at 1.82–1.92 Å
O ×8 at 0.0844 0.7523 0.5936; neighbours 3 Al at 1.74–1.83 Å
O ×4 at 0.8361 0.0000 0.5936; neighbours 3 Al at 1.74–1.82 Å
O ×4 at 0.1787 0.5000 0.9209; neighbours 3 Al at 1.73–1.89 Å
Volume 45.5 Å³ per formula unit, formation energy -3.434 eV/atom

### Al2O3
Space group P1 (No. 1), 100 atoms in the conventional cell
Cell: a = 9.993 Å, b = 9.995 Å, c = 10.103 Å, α = 86.98 °, β = 89.78 °, γ = 89.34 °
Al: neighbours 4 to 6 O at 1.71–2.32 Å
O: neighbours 3 to 4 Al at 1.71–2.32 Å
Volume 50.4 Å³ per formula unit, formation energy -3.259 eV/atom

### AlO2
Space group Pnnm (No. 58), 6 atoms in the conventional cell
Cell: a = 3.923 Å, b = 4.556 Å, c = 2.870 Å
Al ×2 at 0.5000 0.0000 0.5000; neighbours 6 O at 1.87–1.90 Å
O ×4 at 0.2766 0.3629 0.5000; neighbours 3 Al at 1.87–1.90 Å
Volume 25.6 Å³ per formula unit, formation energy -2.495 eV/atom

### Al2O3
Space group P-6m2 (No. 187), 5 atoms in the conventional cell
Cell: a = 2.847 Å, c = 12.508 Å
Al ×2 at 0.3333 0.6667 0.1105; neighbours 6 O at 1.77–2.15 Å
O ×2 at 0.6667 0.3333 0.1636; neighbours 3 Al at 1.77 Å
O ×1 at 0.0000 0.0000 0.0000; neighbours 6 Al at 2.15 Å
Volume 87.8 Å³ per formula unit, formation energy -3.212 eV/atom

### AlO3
Space group P-1 (No. 2), 8 atoms in the conventional cell
Cell: a = 3.513 Å, b = 5.447 Å, c = 5.798 Å, α = 108.01 °, β = 94.00 °, γ = 106.04 °
Al ×2 at 0.3939 0.2443 0.6064; neighbours 6 O at 1.83–2.07 Å
O ×2 at 0.1489 0.9182 0.3558; neighbours 3 Al at 1.84–2.07 Å
O ×2 at 0.6915 0.4654 0.4588; neighbours 1 O at 1.56 Å, 2 Al at 1.83 Å
O ×2 at 0.5864 0.4078 0.9486; neighbours 1 O at 1.32 Å, 1 Al at 1.89 Å
Volume 50.0 Å³ per formula unit, formation energy -1.490 eV/atom